# Crystal structures (calculated, machine-learned potential, ±3 kJ/mol per atom)

Sr2Cu3Br2O4
Space group I4/mmm (No. 139), 22 atoms in the conventional cell
Cell: a = 5.465 Å, c = 13.189 Å
Sr ×4 at 0.0000 0.0000 0.3696; neighbours 4 O at 2.58 Å, 4 Br at 3.16 Å
Cu ×4 at 0.5000 0.0000 0.5000; neighbours 4 O at 1.93 Å
Cu ×2 at 0.0000 0.0000 0.0000; neighbours 4 O at 1.94 Å
Br ×4 at 0.0000 0.5000 0.2500; neighbours 4 Sr at 3.16 Å
O ×8 at 0.2489 0.2489 0.5000; neighbours 3 Cu at 1.93 Å, 2 Sr at 2.58 Å
Volume 196.9 Å³ per formula unit, formation energy −1829 kJ/mol
Same arrangement of atoms: Ba2Cu3Cl2O4, Sr2Cu3Cl2O4

---

Li2TiO3
Space group C2/c (No. 15), 48 atoms in the conventional cell
Cell: a = 5.028 Å, b = 8.728 Å, c = 9.663 Å, β = 100.22 °
Li ×8 at 0.2384 0.9207 0.9995; neighbours 6 O at 2.07–2.19 Å
Li ×4 at 0.2500 0.7500 0.5000; neighbours 6 O at 2.03–2.17 Å
Li ×4 at 0.0000 0.9157 0.2500; neighbours 6 O at 2.09–2.11 Å
Ti ×4 at 0.0000 0.5828 0.2500; neighbours 6 O at 1.95 Å, 1 Ti at 2.90 Å
Ti ×4 at 0.0000 0.7493 0.7500; neighbours 6 O at 1.94–1.97 Å, 1 Ti at 2.90 Å
O ×8 at 0.1389 0.9062 0.6341; neighbours 2 Ti at 1.96 Å, 4 Li at 2.03–2.11 Å
O ×8 at 0.1401 0.7370 0.1364; neighbours 2 Ti at 1.95 Å, 4 Li at 2.07–2.19 Å
O ×8 at 0.6058 0.9157 0.1365; neighbours 2 Ti at 1.94 Å, 4 Li at 2.07–2.18 Å
Volume 52.2 Å³ per formula unit, formation energy −1674 kJ/mol

---

LiGaSe2
Space group Pna2_1 (No. 33), 16 atoms in the conventional cell
Cell: a = 6.819 Å, b = 8.193 Å, c = 6.531 Å
Li ×4 at 0.4133 0.6216 0.1196; neighbours 4 Se at 2.50–2.53 Å
Ga ×4 at 0.0737 0.6259 0.6225; neighbours 4 Se at 2.39–2.41 Å
Se ×4 at 0.4079 0.6332 0.5046; neighbours 2 Ga at 2.40 Å, 2 Li at 2.52–2.53 Å
Se ×4 at 0.5680 0.8801 0.9913; neighbours 2 Ga at 2.39–2.41 Å, 2 Li at 2.50 Å
Volume 91.2 Å³ per formula unit, formation energy −419 kJ/mol